## Relaxed crystal structures (calculated, machine-learned potential, ±0.7 kcal/mol per atom)

### AgI
Space group P4/nmm (No. 129), 4 atoms in the conventional cell, origin choice 2
Cell: a = 4.463 Å, c = 6.136 Å
Ag ×2 at 0.7500 0.2500 0.0000; neighbours 4 I at 2.87 Å
I ×2 at 0.7500 0.7500 0.7069; neighbours 4 Ag at 2.87 Å
Volume 61.1 Å³ per formula unit, formation energy -15 kcal/mol
Same arrangement of atoms: FeSe, NiSe, CuBr, CuSe

---

### AgInI2
Space group Pm (No. 6), 4 atoms in the conventional cell
Cell: a = 4.518 Å, b = 4.901 Å, c = 7.013 Å, β = 108.62 °
In ×1 at 0.4779 0.5000 0.4529; neighbours 6 I at 3.39–3.48 Å
Ag ×1 at 0.6833 0.0000 0.8721; neighbours 4 I at 2.79–2.89 Å
I ×1 at 0.0510 0.0000 0.6029; neighbours 2 Ag at 2.88 Å, 4 In at 3.47 Å
I ×1 at 0.7878 0.5000 0.0721; neighbours 2 Ag at 2.79 Å, 2 In at 3.39 Å
Volume 147.2 Å³ per formula unit, formation energy -35 kcal/mol

---

### K2AgInI6
Space group Fm-3m (No. 225), 40 atoms in the conventional cell
Cell: a = 11.637 Å
K ×8 at 0.7500 0.7500 0.7500; neighbours 12 I at 4.11 Å
In ×4 at 0.0000 0.0000 0.0000; neighbours 6 I at 2.88 Å
Ag ×4 at 0.0000 0.0000 0.5000; neighbours 6 I at 2.94 Å
I ×24 at 0.7474 0.0000 0.5000; neighbours 1 In at 2.88 Å, 1 Ag at 2.94 Å, 4 K at 4.11 Å
Volume 394.0 Å³ per formula unit, formation energy -207 kcal/mol
Same arrangement of atoms: MgY2SnO6, Rb2LiAuCl6, Sr2YBiO6, Cs2TlHgI6

---

### AgIn2Se3I
Space group R-3m (No. 166), 42 atoms in the conventional cell
Cell: a = 8.156 Å, c = 19.499 Å
In ×3 at 0.0000 0.0000 0.0000; neighbours 6 Se at 2.77 Å
In ×9 at 0.0000 0.5000 0.5000; neighbours 4 Se at 2.68 Å, 2 I at 3.05 Å
Ag ×6 at 0.0000 0.0000 0.4223; neighbours 3 Se at 2.59 Å, 1 I at 3.04 Å
Se ×18 at 0.6332 0.8166 0.5754; neighbours 1 Ag at 2.59 Å, 3 In at 2.68–2.77 Å
I ×6 at 0.0000 0.0000 0.7335; neighbours 1 Ag at 3.04 Å, 3 In at 3.05 Å
Volume 187.2 Å³ per formula unit, formation energy -89 kcal/mol
Same arrangement of atoms: AgIn2S3Br

---

### K2AgScI6
Space group Fm-3m (No. 225), 40 atoms in the conventional cell
Cell: a = 11.601 Å
K ×8 at 0.7500 0.7500 0.2500; neighbours 12 I at 4.10 Å
Sc ×4 at 0.0000 0.5000 0.0000; neighbours 6 I at 2.85 Å
Ag ×4 at 0.0000 0.0000 0.0000; neighbours 6 I at 2.95 Å
I ×24 at 0.7455 0.0000 0.0000; neighbours 1 Sc at 2.85 Å, 1 Ag at 2.95 Å, 4 K at 4.10 Å
Volume 390.3 Å³ per formula unit, formation energy -286 kcal/mol
Same arrangement of atoms: K2NdAuCl6, Rb2AlInI6, Cs2HgPdF6, Cs2CuErCl6

---

### K2AgTaI6
Space group Fm-3m (No. 225), 40 atoms in the conventional cell
Cell: a = 11.531 Å
K ×8 at 0.2500 0.2500 0.2500; neighbours 12 I at 4.08 Å
Ta ×4 at 0.0000 0.0000 0.0000; neighbours 6 I at 2.82 Å
Ag ×4 at 0.0000 0.0000 0.5000; neighbours 6 I at 2.95 Å
I ×24 at 0.7559 0.0000 0.0000; neighbours 1 Ta at 2.82 Å, 1 Ag at 2.95 Å, 4 K at 4.08 Å
Volume 383.3 Å³ per formula unit, formation energy -179 kcal/mol
Same arrangement of atoms: Rb2CuYF6, Sr2AlVO6, Na2LiAuCl6, Rb2AuSbI6

---

### AgLaI4O12
Space group Cc (No. 9), 144 atoms in the conventional cell
Cell: a = 31.676 Å, b = 5.644 Å, c = 12.909 Å, β = 90.47 °
La ×4 at 0.9790 0.2955 0.4992; neighbours 8 O at 2.41–2.55 Å
La ×4 at 0.7703 0.6931 0.4999; neighbours 8 O at 2.40–2.66 Å
Ag ×4 at 0.8615 0.2186 0.3831; neighbours 5 O at 2.36–2.60 Å
Ag ×4 at 0.9353 0.7410 0.2950; neighbours 6 O at 2.40–2.74 Å
I ×4 at 0.8912 0.7635 0.5396; neighbours 3 O at 1.80–1.83 Å
I ×4 at 0.5945 0.8109 0.6344; neighbours 3 O at 1.80–1.82 Å
I ×4 at 0.5551 0.2625 0.4027; neighbours 3 O at 1.80–1.83 Å
I ×4 at 0.7532 0.7974 0.7914; neighbours 3 O at 1.79–1.82 Å
I ×4 at 0.6936 0.2369 0.6032; neighbours 3 O at 1.80–1.82 Å
I ×4 at 0.8348 0.3029 0.7027; neighbours 3 O at 1.80–1.82 Å
I ×4 at 0.6537 0.6781 0.3683; neighbours 3 O at 1.80–1.82 Å
I ×4 at 0.9973 0.1962 0.2064; neighbours 4 O at 1.80–2.45 Å
O ×4 at 0.9134 0.5377 0.4547; neighbours 1 I at 1.83 Å, 2 Ag at 2.46–2.60 Å, 1 La at 2.55 Å
O ×4 at 0.9199 0.0101 0.4859; neighbours 1 I at 1.80 Å, 1 La at 2.47 Å, 1 Ag at 2.55 Å
O ×4 at 0.8438 0.8342 0.4653; neighbours 1 I at 1.82 Å, 1 Ag at 2.48 Å, 1 La at 2.50 Å
O ×4 at 0.6337 0.9587 0.5570; neighbours 1 I at 1.80 Å
O ×4 at 0.5950 0.9862 0.7506; neighbours 1 I at 1.80 Å
O ×4 at 0.5479 0.9392 0.5719; neighbours 1 I at 1.82 Å, 1 La at 2.51 Å
O ×4 at 0.5519 0.4586 0.2925; neighbours 2 I at 1.80–2.45 Å
O ×4 at 0.5286 0.4435 0.4984; neighbours 1 I at 1.81 Å, 1 La at 2.53 Å
O ×4 at 0.5104 0.0708 0.3702; neighbours 1 I at 1.83 Å, 1 La at 2.49 Å, 1 Ag at 2.74 Å
O ×4 at 0.7729 0.0662 0.8472; neighbours 1 I at 1.79 Å, 1 La at 2.40 Å
O ×4 at 0.7842 0.8298 0.6753; neighbours 1 I at 1.81 Å, 1 La at 2.43 Å
O ×4 at 0.7887 0.5954 0.8597; neighbours 1 I at 1.82 Å, 1 La at 2.51 Å, 1 Ag at 2.55 Å
O ×4 at 0.7220 0.0541 0.5120; neighbours 1 I at 1.81 Å, 1 La at 2.55 Å
O ×4 at 0.6976 0.0581 0.7188; neighbours 1 I at 1.80 Å
O ×4 at 0.7362 0.4439 0.6332; neighbours 1 I at 1.82 Å, 1 La at 2.48 Å
O ×4 at 0.8702 0.0543 0.6922; neighbours 1 I at 1.80 Å, 1 Ag at 2.70 Å
O ×4 at 0.8742 0.5109 0.7473; neighbours 1 I at 1.80 Å, 2 Ag at 2.36–2.48 Å
O ×4 at 0.8303 0.4034 0.5688; neighbours 1 I at 1.82 Å, 1 La at 2.66 Å
O ×4 at 0.6515 0.5074 0.2509; neighbours 1 I at 1.80 Å
O ×4 at 0.6173 0.5193 0.4498; neighbours 1 I at 1.81 Å
O ×4 at 0.7021 0.5563 0.4240; neighbours 1 I at 1.82 Å, 1 La at 2.49 Å
O ×4 at 0.9651 0.1782 0.3203; neighbours 1 I at 1.80 Å, 1 La at 2.44 Å, 1 Ag at 2.66 Å
O ×4 at 0.9791 0.9093 0.1627; neighbours 1 I at 1.81 Å, 1 Ag at 2.40 Å, 1 La at 2.41 Å
O ×4 at 0.9623 0.3830 0.1287; neighbours 1 I at 1.82 Å, 1 La at 2.53 Å
Volume 288.5 Å³ per formula unit, formation energy -377 kcal/mol

---

### Rb2AgMoI6
Space group Fm-3m (No. 225), 40 atoms in the conventional cell
Cell: a = 11.478 Å
Rb ×8 at 0.2500 0.2500 0.2500; neighbours 12 I at 4.06 Å
Ag ×4 at 0.0000 0.0000 0.0000; neighbours 6 I at 2.95 Å
Mo ×4 at 0.5000 0.0000 0.0000; neighbours 6 I at 2.79 Å
I ×24 at 0.2427 0.0000 0.5000; neighbours 1 Mo at 2.79 Å, 1 Ag at 2.95 Å, 4 Rb at 4.06 Å
Volume 378.1 Å³ per formula unit, formation energy -186 kcal/mol
Same arrangement of atoms: Cs2KEuCl6, Cs2LiInCl6, Sr2ZnMoO6, Ba2YWO6